## KV2PO8 polymorphs (computed, machine-learned potential, ±7 meV/atom)

1) Pna2_1, 161.1 Å³ per formula unit, relative energy 0 meV/atom; a = 13.872 Å, b = 4.705 Å, c = 19.746 Å
   K: 11 to 12 O at 2.72–3.51 Å
   V: 5 O at 1.59–2.02 Å
   P: 4 O at 1.52–1.54 Å
   O: 0 to 1 P at 1.52–1.54 Å, 1 to 2 V at 1.59–2.02 Å, 0 to 2 K at 2.72–3.51 Å

2) P-1, 161.0 Å³ per formula unit, relative energy 0 meV/atom; a = 4.698 Å, b = 13.804 Å, c = 21.024 Å, α = 70.9 °, β = 89.5 °, γ = 88.5 °
   K: 10 to 12 O at 2.68–3.55 Å
   V: 5 O at 1.59–2.02 Å
   P: 4 O at 1.52–1.54 Å
   O: 1 to 2 V at 1.59–2.02 Å, 0 to 2 K at 2.68–3.55 Å, 0 to 1 P at 1.52–1.54 Å